Crystal structures (calculated, machine-learned potential, ±0.05 eV per atom)

Na7CaSc3P6O24
Space group P1 (No. 1), 123 atoms in the conventional cell
Cell: a = 9.023 Å, b = 9.034 Å, c = 21.711 Å, α = 89.43 °, β = 89.48 °, γ = 60.09 °
Na: neighbours 6 to 9 O at 2.25–3.05 Å
Ca: neighbours 6 to 7 O at 2.20–2.86 Å
Sc: neighbours 6 O at 2.00–2.19 Å
P: neighbours 4 O at 1.50–1.56 Å
O: neighbours 1 P at 1.50–1.56 Å, 0 to 1 Ca at 2.20–2.86 Å, 1 to 3 Na at 2.25–3.05 Å, 0 to 1 Sc at 2.00–2.19 Å
Volume 511.3 Å³ per formula unit, formation energy -120.96 eV per formula unit

---

BaBr2O
Space group Pnma (No. 62), 16 atoms in the conventional cell
Cell: a = 11.426 Å, b = 5.141 Å, c = 8.215 Å
Ba ×4; neighbours 2 O at 2.73 Å, 7 Br at 3.24–3.33 Å
Br ×4; neighbours 4 Ba at 3.24–3.32 Å
Br ×4; neighbours 3 Ba at 3.30–3.33 Å
O ×4; neighbours 2 Ba at 2.73 Å
Volume 120.6 Å³ per formula unit, formation energy -5.59 eV per formula unit

---

CuV3P4O16
Space group P1 (No. 1), 24 atoms in the conventional cell
Cell: a = 4.771 Å, b = 5.740 Å, c = 9.727 Å, α = 89.87 °, β = 88.49 °, γ = 89.75 °
V ×1; neighbours 6 O at 1.90–2.10 Å
V ×1; neighbours 6 O at 1.87–2.04 Å
V ×1; neighbours 6 O at 1.91–2.09 Å
Cu ×1; neighbours 5 O at 1.87–2.46 Å
P ×1; neighbours 4 O at 1.51–1.55 Å
P ×1; neighbours 4 O at 1.50–1.57 Å
P ×1; neighbours 4 O at 1.50–1.57 Å
P ×1; neighbours 4 O at 1.49–1.59 Å
O ×1; neighbours 1 P at 1.51 Å, 1 V at 1.93 Å
O ×1; neighbours 1 P at 1.55 Å, 1 Cu at 2.02 Å, 1 V at 2.04 Å
O ×1; neighbours 1 P at 1.55 Å, 1 Cu at 2.03 Å, 1 V at 2.03 Å
O ×1; neighbours 1 P at 1.51 Å, 1 V at 1.90 Å
O ×1; neighbours 1 P at 1.50 Å, 1 Cu at 1.87 Å
O ×1; neighbours 1 P at 1.56 Å, 2 V at 2.06–2.09 Å
O ×1; neighbours 1 P at 1.57 Å, 2 V at 2.06–2.10 Å
O ×1; neighbours 1 P at 1.52 Å, 1 V at 1.94 Å
O ×1; neighbours 1 P at 1.51 Å, 1 V at 1.93 Å
O ×1; neighbours 1 P at 1.57 Å, 1 V at 1.88 Å, 1 Cu at 2.46 Å
O ×1; neighbours 1 P at 1.57 Å, 1 V at 1.87 Å
O ×1; neighbours 1 P at 1.50 Å, 1 V at 1.91 Å
O ×1; neighbours 1 P at 1.51 Å, 1 V at 1.90 Å
O ×1; neighbours 1 P at 1.56 Å, 2 V at 2.07–2.09 Å
O ×1; neighbours 1 P at 1.59 Å, 2 V at 2.00–2.09 Å
O ×1; neighbours 1 P at 1.49 Å, 1 Cu at 1.88 Å
Volume 266.3 Å³ per formula unit, formation energy -57.16 eV per formula unit

---

YbYPd2
Space group Fm-3m (No. 225), 16 atoms in the conventional cell
Cell: a = 6.917 Å
Yb ×4; neighbours 8 Pd at 3.00 Å, 6 Y at 3.46 Å
Y ×4; neighbours 8 Pd at 3.00 Å, 6 Yb at 3.46 Å
Pd ×8; neighbours 4 Y at 3.00 Å, 4 Yb at 3.00 Å, 6 Pd at 3.46 Å
Volume 82.7 Å³ per formula unit, formation energy -3.29 eV per formula unit
Same arrangement of atoms: MnIr2Al, Ti2MnOs, Nd2IrAg, FeRu2Ge

---

MgCd2Ti2O6
Space group R3 (No. 146), 33 atoms in the conventional cell
Cell: a = 5.472 Å, c = 15.005 Å
Mg ×3; neighbours 6 O at 2.01–2.17 Å
Ti ×3; neighbours 6 O at 1.87–2.04 Å, 1 Ti at 2.80 Å
Ti ×3; neighbours 6 O at 1.84–2.28 Å, 1 Ti at 2.80 Å
Cd ×3; neighbours 1 Cd at 2.74 Å
Cd ×3; neighbours 3 O at 2.49 Å, 1 Cd at 2.74 Å
O ×9; neighbours 2 Ti at 1.87–2.28 Å, 1 Mg at 2.01 Å, 1 Cd at 2.49 Å
O ×9; neighbours 2 Ti at 1.84–2.04 Å, 1 Mg at 2.17 Å
Volume 129.7 Å³ per formula unit, formation energy -26.37 eV per formula unit

---

LiDyHg2
Space group Fm-3m (No. 225), 16 atoms in the conventional cell
Cell: a = 6.985 Å
Li ×4; neighbours 8 Hg at 3.02 Å, 6 Dy at 3.49 Å
Dy ×4; neighbours 8 Hg at 3.02 Å, 6 Li at 3.49 Å
Hg ×8; neighbours 4 Dy at 3.02 Å, 4 Li at 3.02 Å
Volume 85.2 Å³ per formula unit, formation energy -2.18 eV per formula unit
Same arrangement of atoms: YbAgHg2, YbErZn2, PrEuZn2, SrCaHg2

---

C2HN3
Space group P-1 (No. 2), 72 atoms in the conventional cell
Cell: a = 8.217 Å, b = 9.185 Å, c = 9.564 Å, α = 95.15 °, β = 105.75 °, γ = 105.92 °
H ×2; neighbours 1 N at 1.02 Å
H ×2; neighbours 1 N at 1.02 Å
H ×2; neighbours 1 N at 1.02 Å
H ×2; neighbours 1 N at 1.02 Å
H ×2; neighbours 1 N at 1.02 Å
H ×2; neighbours 1 N at 1.02 Å
C ×2; neighbours 3 N at 1.33–1.38 Å
C ×2; neighbours 3 N at 1.32–1.40 Å
C ×2; neighbours 3 N at 1.32–1.38 Å
C ×2; neighbours 3 N at 1.31–1.38 Å
C ×2; neighbours 3 N at 1.32–1.37 Å
C ×2; neighbours 3 N at 1.33–1.38 Å
C ×2; neighbours 3 N at 1.32–1.40 Å
C ×2; neighbours 3 N at 1.32–1.38 Å
C ×2; neighbours 3 N at 1.30–1.39 Å
C ×2; neighbours 3 N at 1.31–1.36 Å
C ×2; neighbours 3 N at 1.32–1.38 Å
C ×2; neighbours 3 N at 1.31–1.36 Å
N ×2; neighbours 2 C at 1.32 Å
N ×2; neighbours 2 C at 1.33 Å
N ×2; neighbours 3 C at 1.38–1.40 Å
N ×2; neighbours 2 C at 1.33–1.35 Å
N ×2; neighbours 2 C at 1.31–1.36 Å
N ×2; neighbours 2 C at 1.32–1.33 Å
N ×2; neighbours 1 H at 1.02 Å, 2 C at 1.37 Å
N ×2; neighbours 2 C at 1.32 Å
N ×2; neighbours 2 C at 1.33 Å
N ×2; neighbours 2 C at 1.32–1.36 Å
N ×2; neighbours 3 C at 1.38–1.40 Å
N ×2; neighbours 2 C at 1.33–1.34 Å
N ×2; neighbours 1 H at 1.02 Å, 2 C at 1.38 Å
N ×2; neighbours 2 C at 1.32–1.34 Å
N ×2; neighbours 2 C at 1.30–1.36 Å
N ×2; neighbours 2 H at 1.02 Å, 1 C at 1.31 Å
N ×2; neighbours 2 C at 1.32–1.36 Å
N ×2; neighbours 2 H at 1.02 Å, 1 C at 1.31 Å
Volume 54.8 Å³ per formula unit, formation energy 0.55 eV per formula unit

---

Li2FeP2O8
Space group P-1 (No. 2), 26 atoms in the conventional cell
Cell: a = 4.693 Å, b = 5.623 Å, c = 10.051 Å, α = 89.72 °, β = 87.31 °, γ = 88.40 °
Li ×1; neighbours 6 O at 2.10–2.21 Å
Li ×2; neighbours 6 O at 1.97–2.28 Å
Li ×1; neighbours 6 O at 2.03–2.13 Å
Fe ×2; neighbours 6 O at 1.89–2.09 Å
P ×2; neighbours 4 O at 1.49–1.60 Å
P ×2; neighbours 4 O at 1.48–1.58 Å
O ×2; neighbours 1 P at 1.49 Å, 2 Li at 2.02–2.20 Å
O ×2; neighbours 1 P at 1.50 Å, 1 Fe at 2.09 Å, 1 Li at 2.10 Å
O ×2; neighbours 1 P at 1.60 Å, 1 Fe at 1.91 Å, 2 Li at 2.06–2.21 Å
O ×2; neighbours 1 P at 1.58 Å, 1 Fe at 1.90 Å, 1 Li at 2.08 Å
O ×2; neighbours 1 P at 1.57 Å, 1 Fe at 1.89 Å, 1 Li at 2.28 Å
O ×2; neighbours 1 P at 1.58 Å, 1 Fe at 1.94 Å, 2 Li at 2.13 Å
O ×2; neighbours 1 P at 1.48 Å, 2 Li at 1.97–2.03 Å
O ×2; neighbours 1 P at 1.54 Å, 1 Fe at 1.97 Å, 1 Li at 2.09 Å
Volume 132.4 Å³ per formula unit, formation energy -28.88 eV per formula unit